# Crystal structures (calculated, machine-learned potential, ±0.03 eV per atom)

### Na8Sc3TaSi5SO24
Space group P1 (No. 1), 126 atoms in the conventional cell
Cell: a = 9.058 Å, b = 9.063 Å, c = 21.812 Å, α = 90.06 °, β = 90.09 °, γ = 119.93 °
Na: neighbours 6 to 9 O at 2.27–3.04 Å
Sc: neighbours 6 O at 1.95–2.42 Å
Ta: neighbours 6 O at 1.87–2.26 Å
Si: neighbours 4 O at 1.59–1.69 Å
S: neighbours 4 O at 1.46–1.49 Å
O: neighbours 0 to 1 Si at 1.59–1.69 Å, 0 to 1 Sc at 1.95–2.42 Å, 1 to 3 Na at 2.27–3.04 Å, 0 to 1 S at 1.46–1.49 Å, 0 to 1 Ta at 1.87–2.26 Å
Volume 517.3 Å³ per formula unit, formation energy -122.36 eV per formula unit

### Na14Sc6Ta2Si9S3O48
Space group P1 (No. 1), 246 atoms in the conventional cell
Cell: a = 8.968 Å, b = 15.570 Å, c = 22.147 Å, α = 89.60 °, β = 89.95 °, γ = 89.91 °
Na: neighbours 5 to 8 O at 2.24–3.03 Å
Sc: neighbours 6 O at 1.92–2.47 Å
Ta: neighbours 6 O at 1.84–2.25 Å
Si: neighbours 4 O at 1.58–1.72 Å
S: neighbours 4 O at 1.45–1.49 Å
O: neighbours 0 to 1 S at 1.45–1.49 Å, 0 to 1 Sc at 1.92–2.47 Å, 0 to 1 Si at 1.58–1.72 Å, 0 to 3 Na at 2.24–3.03 Å, 0 to 1 Ta at 1.84–2.25 Å
Volume 1030.8 Å³ per formula unit, formation energy -234.39 eV per formula unit

### Na2ScTaSi2SO12
Space group Cc (No. 9), 76 atoms in the conventional cell
Cell: a = 15.342 Å, b = 8.911 Å, c = 8.998 Å, β = 125.43 °
Na ×4 at 0.1796 0.0490 0.7527; neighbours 7 O at 2.36–2.90 Å
Na ×4 at 0.7626 0.7563 0.4932; neighbours 6 O at 2.28–2.65 Å
Sc ×4 at 0.6023 0.7443 0.0663; neighbours 6 O at 1.93–2.23 Å
Ta ×4 at 0.3908 0.2484 0.9347; neighbours 6 O at 1.90–2.14 Å
Si ×4 at 0.4991 0.4571 0.7620; neighbours 4 O at 1.59–1.68 Å
Si ×4 at 0.8532 0.3999 0.7439; neighbours 4 O at 1.57–1.68 Å
S ×4 at 0.1470 0.3942 0.7540; neighbours 4 O at 1.43–1.50 Å
O ×4 at 0.1620 0.3515 0.9211; neighbours 1 S at 1.43 Å, 1 Sc at 2.20 Å
O ×4 at 0.0796 0.0476 0.9448; neighbours 1 Si at 1.59 Å, 1 Sc at 1.99 Å, 2 Na at 2.42–2.90 Å
O ×4 at 0.9704 0.3510 0.8997; neighbours 1 Si at 1.57 Å, 1 Sc at 1.93 Å
O ×4 at 0.8365 0.6336 0.0456; neighbours 1 Si at 1.68 Å, 1 Ta at 1.92 Å, 1 Na at 2.44 Å
O ×4 at 0.9329 0.9168 0.0923; neighbours 1 Si at 1.68 Å, 1 Ta at 1.90 Å
O ×4 at 0.0427 0.6612 0.0916; neighbours 1 S at 1.49 Å, 1 Ta at 2.05 Å
O ×4 at 0.7616 0.6753 0.2520; neighbours 1 Si at 1.60 Å, 1 Sc at 2.10 Å, 2 Na at 2.28–2.36 Å
O ×4 at 0.5707 0.6518 0.2333; neighbours 1 Si at 1.60 Å, 1 Sc at 2.00 Å, 2 Na at 2.38–2.65 Å
O ×4 at 0.1588 0.4464 0.2454; neighbours 1 S at 1.44 Å, 1 Sc at 2.23 Å, 1 Na at 2.50 Å
O ×4 at 0.2281 0.3136 0.7404; neighbours 1 S at 1.50 Å, 1 Ta at 2.14 Å, 2 Na at 2.49–2.62 Å
O ×4 at 0.4113 0.3614 0.7709; neighbours 1 Si at 1.63 Å, 1 Ta at 1.96 Å, 1 Na at 2.39 Å
O ×4 at 0.8435 0.5851 0.7560; neighbours 1 Si at 1.67 Å, 1 Ta at 1.97 Å, 2 Na at 2.46–2.52 Å
Volume 250.6 Å³ per formula unit, formation energy -52.30 eV per formula unit

### Na6Sc6Ta2Si5S7O48
Space group P1 (No. 1), 222 atoms in the conventional cell
Cell: a = 8.792 Å, b = 15.179 Å, c = 22.493 Å, α = 89.94 °, β = 89.68 °, γ = 89.84 °
Na: neighbours 5 to 9 O at 2.27–2.99 Å
Sc: neighbours 6 O at 1.87–2.39 Å
Ta: neighbours 6 O at 1.81–2.29 Å
Si: neighbours 4 O at 1.57–1.74 Å
S: neighbours 4 O at 1.43–1.53 Å
O: neighbours 0 to 1 Si at 1.57–1.74 Å, 0 to 1 Sc at 1.87–2.39 Å, 0 to 1 S at 1.43–1.53 Å, 0 to 3 Na at 2.27–2.99 Å, 0 to 1 Ta at 1.81–2.29 Å
Volume 1000.6 Å³ per formula unit, formation energy -193.84 eV per formula unit

### Na2Sc3TaSi2S4O24
Space group P1 (No. 1), 108 atoms in the conventional cell
Cell: a = 8.709 Å, b = 8.723 Å, c = 22.653 Å, α = 90.32 °, β = 90.20 °, γ = 119.82 °
Na: neighbours 5 to 6 O at 2.19–2.96 Å
Sc: neighbours 6 O at 1.87–2.29 Å
Ta: neighbours 6 O at 1.82–2.20 Å
Si: neighbours 4 O at 1.56–1.72 Å
S: neighbours 4 O at 1.44–1.52 Å
O: neighbours 0 to 1 S at 1.44–1.52 Å, 0 to 1 Sc at 1.87–2.29 Å, 0 to 1 Si at 1.56–1.72 Å, 0 to 2 Na at 2.19–2.96 Å, 0 to 1 Ta at 1.82–2.20 Å
Volume 497.7 Å³ per formula unit, formation energy -92.70 eV per formula unit

### Na10Sc7TaSi6S6O48
Space group P1 (No. 1), 234 atoms in the conventional cell
Cell: a = 8.913 Å, b = 15.418 Å, c = 22.344 Å, α = 90.33 °, β = 90.23 °, γ = 90.11 °
Na: neighbours 4 to 8 O at 2.21–3.02 Å
Sc: neighbours 6 O at 1.90–2.34 Å
Ta: neighbours 6 O at 1.83–2.21 Å
Si: neighbours 4 O at 1.58–1.71 Å
S: neighbours 4 O at 1.44–1.51 Å
O: neighbours 0 to 1 Si at 1.58–1.71 Å, 0 to 1 Sc at 1.90–2.34 Å, 0 to 3 Na at 2.21–3.02 Å, 0 to 1 S at 1.44–1.51 Å, 0 to 1 Ta at 1.83–2.21 Å
Volume 1023.5 Å³ per formula unit, formation energy -212.41 eV per formula unit

### Na2Sc4Ta4Si5S7O48
Space group P1 (No. 1), 210 atoms in the conventional cell
Cell: a = 8.710 Å, b = 15.054 Å, c = 22.512 Å, α = 89.90 °, β = 89.93 °, γ = 89.94 °
Na: neighbours 6 to 7 O at 2.29–3.04 Å
Sc: neighbours 6 O at 1.89–2.31 Å
Ta: neighbours 6 O at 1.81–2.21 Å
Si: neighbours 4 O at 1.56–1.71 Å
S: neighbours 4 O at 1.43–1.52 Å
O: neighbours 0 to 1 Si at 1.56–1.71 Å, 0 to 1 Sc at 1.89–2.31 Å, 0 to 1 Na at 2.29–3.04 Å, 0 to 1 Ta at 1.81–2.21 Å, 0 to 1 S at 1.43–1.52 Å
Volume 983.9 Å³ per formula unit, formation energy -179.31 eV per formula unit

### Na6Sc3TaSi4S2O24
Space group P1 (No. 1), 120 atoms in the conventional cell
Cell: a = 8.979 Å, b = 8.981 Å, c = 22.003 Å, α = 89.52 °, β = 89.71 °, γ = 60.04 °
Na: neighbours 6 to 8 O at 2.25–3.02 Å
Sc: neighbours 6 O at 1.94–2.41 Å
Ta: neighbours 6 O at 1.88–2.26 Å
Si: neighbours 4 O at 1.57–1.69 Å
S: neighbours 4 O at 1.44–1.50 Å
O: neighbours 0 to 1 Si at 1.57–1.69 Å, 0 to 1 Sc at 1.94–2.41 Å, 0 to 3 Na at 2.25–3.02 Å, 0 to 1 S at 1.44–1.50 Å, 0 to 1 Ta at 1.88–2.26 Å
Volume 512.4 Å³ per formula unit, formation energy -112.43 eV per formula unit